Polymorphs of Li2Co2TiO5 (calculated, from a machine-learned potential, ±7 meV/atom)

1) C2/c, 88.2 Å³ per formula unit, relative energy 11 meV/atom; a = 5.008 Å, b = 14.753 Å, c = 5.033 Å, β = 108.5 °
   Li: 6 O at 2.04–2.16 Å
   Ti: 6 O at 1.92–2.12 Å
   Co: 6 O at 2.04–2.17 Å
   O: 1 to 2 Ti at 1.92–2.12 Å, 2 to 3 Li at 2.04–2.16 Å, 2 to 3 Co at 2.04–2.17 Å
2) C2, 89.4 Å³ per formula unit, relative energy 0 meV/atom; a = 5.154 Å, b = 14.454 Å, c = 5.177 Å, β = 112.0 °
   Li: 6 O at 2.01–2.35 Å
   Ti: 6 O at 1.93–2.05 Å
   Co: 6 O at 2.02–2.15 Å
   O: 1 to 2 Ti at 1.93–2.05 Å, 2 to 3 Li at 2.01–2.35 Å, 1 to 3 Co at 2.02–2.15 Å
3) C2, 88.7 Å³ per formula unit, relative energy 11 meV/atom; a = 5.069 Å, b = 14.632 Å, c = 5.085 Å, β = 109.8 °
   Li: 6 O at 2.01–2.24 Å
   Ti: 6 O at 1.92–2.13 Å
   Co: 6 O at 2.05–2.23 Å
   O: 1 to 2 Ti at 1.92–2.13 Å, 1 to 3 Li at 2.01–2.24 Å, 1 to 4 Co at 2.05–2.23 Å
4) P-1, 88.5 Å³ per formula unit, relative energy 50 meV/atom; a = 4.067 Å, b = 5.922 Å, c = 7.812 Å, α = 102.6 °, β = 105.0 °, γ = 90.1 °
   Li: 6 O at 1.97–2.33 Å
   Ti: 6 O at 1.84–2.19 Å
   Co: 6 O at 1.98–2.37 Å
   O: 0 to 2 Ti at 1.84–2.19 Å, 1 to 3 Li at 1.97–2.33 Å, 1 to 4 Co at 1.98–2.37 Å